# Relaxed crystal structures (computed, ±5 kJ/mol per atom)

### Nd6Ni2Sn
Space group Immm (No. 71), 36 atoms in the conventional cell
Cell: a = 9.337 Å, b = 9.988 Å, c = 10.340 Å
Nd ×8 at 0.0000 0.7043 0.7302
Nd ×8 at 0.2910 0.6855 0.5000
Nd ×8 at 0.3036 0.5000 0.8219
Ni ×4 at 0.5000 0.3629 0.0000
Ni ×4 at 0.5000 0.5000 0.6200
Sn ×2 at 0.5000 0.0000 0.5000
Sn ×2 at 0.0000 0.5000 0.5000
Volume 241.1 Å³ per formula unit, formation energy −329 kJ/mol

### TmFe4Ge2
Space group Pnnm (No. 58), 14 atoms in the conventional cell
Cell: a = 6.656 Å, b = 7.588 Å, c = 4.034 Å
Tm ×2 at 0.5000 0.0000 0.0000
Fe ×4 at 0.8579 0.8784 0.5000
Fe ×4 at 0.5662 0.6498 0.5000
Ge ×4 at 0.2562 0.8137 0.5000
Volume 101.9 Å³ per formula unit, formation energy −220 kJ/mol

### PrNd
Space group P-6m2 (No. 187), 2 atoms in the conventional cell
Cell: a = 3.635 Å, c = 5.871 Å
Pr ×1 at 0.6667 0.3333 0.5000
Nd ×1 at 0.0000 0.0000 0.0000
Volume 67.2 Å³ per formula unit, formation energy 3 kJ/mol
Same arrangement of atoms: IrZn, TcCo, MoRu, RuRh

### Ca4W3Si6O19
Space group Cc (No. 9), 128 atoms in the conventional cell
Cell: a = 10.853 Å, b = 7.295 Å, c = 22.317 Å, β = 98.34 °
Ca ×4 at 0.0464 0.0779 0.6993
Ca ×4 at 0.8476 0.1760 0.3092
Ca ×4 at 0.8159 0.3229 0.7857
Ca ×4 at 0.0409 0.4256 0.2137
Si ×4 at 0.1011 0.5101 0.8506
Si ×4 at 0.2807 0.2196 0.1463
Si ×4 at 0.0991 0.1016 0.8347
Si ×4 at 0.2809 0.6450 0.1606
Si ×4 at 0.1751 0.0761 0.5650
Si ×4 at 0.0683 0.1857 0.4331
W ×4 at 0.0594 0.3786 0.9805
W ×4 at 0.3276 0.2658 0.9973
W ×4 at 0.3797 0.5171 0.0484
O ×4 at 0.2005 0.0861 0.7896
O ×4 at 0.9069 0.1831 0.2047
O ×4 at 0.9864 0.5707 0.0117
O ×4 at 0.9837 0.1688 0.9968
O ×4 at 0.1213 0.9302 0.8806
O ×4 at 0.7699 0.2643 0.0969
O ×4 at 0.1620 0.3428 0.6922
O ×4 at 0.4628 0.4059 0.2970
O ×4 at 0.9050 0.3392 0.6886
O ×4 at 0.2040 0.4326 0.3097
O ×4 at 0.7591 0.3847 0.5785
O ×4 at 0.1149 0.3953 0.4184
O ×4 at 0.0525 0.0589 0.5956
O ×4 at 0.9189 0.1778 0.4223
O ×4 at 0.2995 0.4398 0.1284
O ×4 at 0.1234 0.2945 0.8732
O ×4 at 0.6552 0.3784 0.9944
O ×4 at 0.1700 0.8007 0.6857
O ×4 at 0.9679 0.4528 0.3113
Volume 437.0 Å³ per formula unit, formation energy −8341 kJ/mol

### Bi2WO8
Space group P1 (No. 1), 11 atoms in the conventional cell
Cell: a = 5.205 Å, b = 5.369 Å, c = 5.704 Å, α = 104.80 °, β = 95.29 °, γ = 96.92 °
Bi ×1 at 0.5321 0.9856 0.1154
Bi ×1 at 0.2073 0.4776 0.2021
W ×1 at 0.7717 0.5207 0.5936
O ×1 at 0.8602 0.3437 0.7909
O ×1 at 0.8695 0.2536 0.2691
O ×1 at 0.6512 0.7932 0.7897
O ×1 at 0.5962 0.7034 0.2924
O ×1 at 0.4462 0.2937 0.4363
O ×1 at 0.3429 0.2142 0.9359
O ×1 at 0.1544 0.7813 0.0619
O ×1 at 0.0881 0.6730 0.5326
Volume 151.7 Å³ per formula unit, formation energy −1228 kJ/mol

### Mo3Cl4O9
Space group P1 (No. 1), 32 atoms in the conventional cell
Cell: a = 8.907 Å, b = 8.912 Å, c = 9.018 Å, α = 72.14 °, β = 72.25 °, γ = 72.93 °
Mo ×1 at 0.4352 0.4196 0.1705
Mo ×1 at 0.1782 0.4199 0.4266
Mo ×1 at 0.4343 0.1639 0.4272
Mo ×1 at 0.5808 0.5643 0.8285
Mo ×1 at 0.8362 0.5655 0.5717
Mo ×1 at 0.5802 0.8217 0.5723
Cl ×1 at 0.6857 0.6726 0.3676
Cl ×1 at 0.3714 0.6712 0.6835
Cl ×1 at 0.6851 0.3571 0.6814
Cl ×1 at 0.3277 0.3138 0.6314
Cl ×1 at 0.6424 0.3156 0.3181
Cl ×1 at 0.3284 0.6288 0.3154
Cl ×1 at 0.7625 0.7464 0.7482
Cl ×1 at 0.2530 0.2382 0.2506
O ×1 at 0.4316 0.4144 0.9695
O ×1 at 0.9735 0.4161 0.4252
O ×1 at 0.4302 0.9592 0.4263
O ×1 at 0.5852 0.5689 0.0294
O ×1 at 0.0410 0.5694 0.5727
O ×1 at 0.5841 0.0261 0.5736
O ×1 at 0.6939 0.0574 0.0478
O ×1 at 0.0756 0.6873 0.0605
O ×1 at 0.0574 0.0606 0.7326
O ×1 at 0.9617 0.7423 0.9995
O ×1 at 0.9948 0.0044 0.6670
O ×1 at 0.6220 0.9965 0.9965
O ×1 at 0.3225 0.9267 0.9385
O ×1 at 0.9415 0.3075 0.9518
O ×1 at 0.9353 0.9435 0.2733
O ×1 at 0.0028 0.3777 0.0046
O ×1 at 0.9946 0.0068 0.3353
O ×1 at 0.2513 0.0364 0.0030
Volume 316.4 Å³ per formula unit, formation energy −1043 kJ/mol

### Mg2H28CP2Cl2O20
Space group P-1 (No. 2), 220 atoms in the conventional cell
Cell: a = 7.836 Å, b = 12.611 Å, c = 20.303 Å, α = 90.01 °, β = 90.11 °, γ = 97.56 °
Mg: neighbours 6 O at 2.01–2.30 Å
P: neighbours 3 O at 1.51 Å, 1 C at 1.86 Å
H: neighbours 1 O at 0.97–0.99 Å
C: neighbours 2 Cl at 1.78 Å, 2 P at 1.86 Å
Cl: neighbours 1 C at 1.78 Å
O: neighbours 0 to 2 H at 0.97–0.99 Å, 0 to 2 Mg at 2.01–2.30 Å, 0 to 1 P at 1.51 Å
Volume 497.2 Å³ per formula unit, formation energy −7356 kJ/mol

### Tl2InGaF6
Space group Fm-3m (No. 225), 40 atoms in the conventional cell
Cell: a = 8.884 Å
Tl ×8 at 0.7500 0.7500 0.2500
In ×4 at 0.0000 0.0000 0.0000
Ga ×4 at 0.0000 0.0000 0.5000
F ×24 at 0.2123 0.0000 0.5000
Volume 175.3 Å³ per formula unit, formation energy −2139 kJ/mol

---

# Relaxed crystal structure (±3 kJ/mol per atom)

### K2MnF6
Space group Fm-3m (No. 225), 36 atoms in the conventional cell
Cell: a = 8.064 Å
K ×8 at 0.7500 0.7500 0.7500; neighbours 12 F at 2.86 Å
Mn ×4 at 0.5000 0.5000 0.0000; neighbours 6 F at 1.80 Å
F ×24 at 0.0000 0.7768 0.0000; neighbours 1 Mn at 1.80 Å, 4 K at 2.86 Å
Volume 131.1 Å³ per formula unit, formation energy -2471 kJ/mol